# Crystal structures (calculated, ±3 kJ/mol per atom)

VSb2NCl14
Space group P2_1/c (No. 14), 72 atoms in the conventional cell
Cell: a = 12.636 Å, b = 6.201 Å, c = 24.443 Å, β = 108.04 °
V ×4 at 0.6278 0.9470 0.1376; neighbours 1 N at 1.65 Å, 5 Cl at 2.17–2.57 Å
Sb ×4 at 0.2051 0.4330 0.4668; neighbours 6 Cl at 2.30–2.63 Å
Sb ×4 at 0.2005 0.6039 0.2117; neighbours 6 Cl at 2.29–2.54 Å
N ×4 at 0.5214 0.4167 0.6459; neighbours 1 Cl at 1.58 Å, 1 V at 1.65 Å
Cl ×4 at 0.3077 0.2870 0.2679; neighbours 1 V at 2.41 Å, 1 Sb at 2.54 Å
Cl ×4 at 0.5773 0.7247 0.3464; neighbours 1 N at 1.58 Å
Cl ×4 at 0.8060 0.7769 0.1266; neighbours 1 Sb at 2.44 Å, 1 V at 2.57 Å
Cl ×4 at 0.1810 0.4222 0.1261; neighbours 1 Sb at 2.32 Å
Cl ×4 at 0.5414 0.8502 0.6031; neighbours 1 V at 2.17 Å
Cl ×4 at 0.0542 0.2556 0.9749; neighbours 1 Sb at 2.30 Å
Cl ×4 at 0.3323 0.1610 0.5079; neighbours 1 Sb at 2.33 Å
Cl ×4 at 0.3748 0.6236 0.4460; neighbours 1 V at 2.31 Å, 1 Sb at 2.63 Å
Cl ×4 at 0.7476 0.3775 0.4473; neighbours 1 Sb at 2.32 Å
Cl ×4 at 0.8878 0.4187 0.3259; neighbours 1 Sb at 2.29 Å
Cl ×4 at 0.1032 0.7771 0.9176; neighbours 1 Sb at 2.32 Å
Cl ×4 at 0.2416 0.7602 0.8110; neighbours 1 Sb at 2.47 Å, 1 V at 2.51 Å
Cl ×4 at 0.3762 0.7326 0.2133; neighbours 1 Sb at 2.35 Å
Cl ×4 at 0.0426 0.0558 0.7226; neighbours 1 Sb at 2.32 Å
Volume 455.3 Å³ per formula unit, formation energy -1388 kJ/mol

Sc4NCl6
Space group Pbam (No. 55), 22 atoms in the conventional cell
Cell: a = 11.409 Å, b = 11.897 Å, c = 3.462 Å
Sc ×4 at 0.6007 0.5783 0.5000; neighbours 2 N at 2.28 Å, 4 Cl at 2.54–2.59 Å
Sc ×4 at 0.6221 0.3559 0.0000; neighbours 1 N at 2.21 Å, 5 Cl at 2.53–2.67 Å
N ×2 at 0.5000 0.5000 0.0000; neighbours 6 Sc at 2.21–2.28 Å
Cl ×4 at 0.7659 0.1785 0.0000; neighbours 3 Sc at 2.59–2.67 Å
Cl ×4 at 0.7631 0.4318 0.5000; neighbours 3 Sc at 2.53 Å
Cl ×4 at 0.9848 0.7392 0.5000; neighbours 3 Sc at 2.53 Å
Volume 234.9 Å³ per formula unit, formation energy -2344 kJ/mol

Si3NCl9
Space group P-1 (No. 2), 26 atoms in the conventional cell
Cell: a = 8.500 Å, b = 9.631 Å, c = 9.701 Å, α = 79.75 °, β = 87.17 °, γ = 65.78 °
Si ×2 at 0.5971 0.7477 0.1549; neighbours 1 N at 1.59 Å, 3 Cl at 2.00–2.40 Å
Si ×2 at 0.2394 0.7720 0.2208; neighbours 1 N at 1.63 Å, 3 Cl at 2.04–2.06 Å
Si ×2 at 0.0982 0.6441 0.6298; neighbours 3 Cl at 2.01–2.15 Å
N ×2 at 0.4151 0.8008 0.2283; neighbours 2 Si at 1.59–1.63 Å
Cl ×2 at 0.1524 0.7976 0.0217; neighbours 1 Si at 2.04 Å
Cl ×2 at 0.2944 0.1020 0.9032; neighbours 1 Si at 2.00 Å
Cl ×2 at 0.1984 0.3965 0.6551; neighbours 2 Si at 2.15–2.40 Å
Cl ×2 at 0.0400 0.9189 0.3215; neighbours 1 Si at 2.05 Å
Cl ×2 at 0.4677 0.9504 0.4291; neighbours 1 Cl at 2.02 Å
Cl ×2 at 0.3284 0.4099 0.9730; neighbours 1 Si at 2.01 Å
Cl ×2 at 0.7022 0.3018 0.3440; neighbours 1 Si at 2.01 Å
Cl ×2 at 0.0807 0.2925 0.2235; neighbours 1 Si at 2.01 Å
Cl ×2 at 0.7358 0.4455 0.6840; neighbours 1 Si at 2.06 Å
Volume 356.2 Å³ per formula unit, formation energy -1255 kJ/mol

TiSi4N2Cl14
Space group P2_12_12_1 (No. 19), 84 atoms in the conventional cell
Cell: a = 12.134 Å, b = 12.333 Å, c = 14.513 Å
Ti ×4 at 0.2657 0.2907 0.2087; neighbours 2 N at 1.99 Å, 4 Cl at 2.17–2.89 Å
Si ×4 at 0.4288 0.4375 0.3372; neighbours 1 N at 1.71 Å, 3 Cl at 2.02 Å
Si ×4 at 0.4837 0.7222 0.7238; neighbours 1 N at 1.69 Å, 3 Cl at 2.01–2.06 Å
Si ×4 at 0.8886 0.6332 0.4209; neighbours 1 N at 1.70 Å, 3 Cl at 2.02 Å
Si ×4 at 0.8349 0.2722 0.5951; neighbours 1 N at 1.69 Å, 3 Cl at 2.01–2.05 Å
N ×4 at 0.3753 0.7745 0.6657; neighbours 2 Si at 1.69 Å, 1 Ti at 1.99 Å
N ×4 at 0.6523 0.8255 0.1762; neighbours 2 Si at 1.69 Å, 1 Ti at 1.99 Å
Cl ×4 at 0.9053 0.8741 0.1810; neighbours 1 Si at 2.06 Å, 1 Ti at 2.82 Å
Cl ×4 at 0.2439 0.7234 0.0199; neighbours 1 Si at 2.01 Å
Cl ×4 at 0.5235 0.6523 0.0619; neighbours 1 Si at 2.01 Å
Cl ×4 at 0.4247 0.3321 0.7081; neighbours 1 Si at 2.01 Å
Cl ×4 at 0.5044 0.4349 0.4620; neighbours 1 Si at 2.03 Å
Cl ×4 at 0.5812 0.6244 0.6486; neighbours 1 Si at 2.01 Å
Cl ×4 at 0.9536 0.5592 0.7388; neighbours 1 Si at 2.02 Å
Cl ×4 at 0.7310 0.9430 0.3671; neighbours 1 Ti at 2.18 Å
Cl ×4 at 0.1812 0.9901 0.1151; neighbours 1 Si at 2.03 Å
Cl ×4 at 0.8847 0.3059 0.8668; neighbours 1 Ti at 2.17 Å
Cl ×4 at 0.6800 0.3145 0.0394; neighbours 1 Si at 2.02 Å
Cl ×4 at 0.3384 0.5752 0.3324; neighbours 1 Si at 2.02 Å
Cl ×4 at 0.4493 0.3927 0.9474; neighbours 1 Si at 2.03 Å
Cl ×4 at 0.2358 0.1165 0.3399; neighbours 1 Si at 2.05 Å, 1 Ti at 2.89 Å
Volume 543.0 Å³ per formula unit, formation energy -2931 kJ/mol

Sr2NCl
Space group R-3m (No. 166), 12 atoms in the conventional cell
Cell: a = 3.872 Å, c = 20.911 Å
Sr ×6 at 0.6667 0.3333 0.1028; neighbours 3 N at 2.60 Å, 3 Cl at 3.10 Å
N ×3 at 0.3333 0.6667 0.1667; neighbours 6 Sr at 2.60 Å
Cl ×3 at 0.6667 0.3333 0.3333; neighbours 6 Sr at 3.10 Å
Volume 90.5 Å³ per formula unit, formation energy -640 kJ/mol

SrN2Cl4
Space group P1 (No. 1), 7 atoms in the conventional cell
Cell: a = 5.259 Å, b = 6.177 Å, c = 6.182 Å, α = 79.60 °, β = 64.90 °, γ = 65.05 °
Sr ×1 at 0.0003 0.0001 0.0006; neighbours 8 Cl at 3.09–3.11 Å
N ×1 at 0.6445 0.5001 0.4997; neighbours 1 N at 1.10 Å
N ×1 at 0.8534 0.4998 0.4995; neighbours 1 N at 1.10 Å
Cl ×1 at 0.4835 0.0287 0.5004; neighbours 2 Sr at 3.09 Å
Cl ×1 at 0.0117 0.9712 0.5009; neighbours 2 Sr at 3.09 Å
Cl ×1 at 0.4888 0.5003 0.0283; neighbours 2 Sr at 3.10 Å
Cl ×1 at 0.0177 0.4998 0.9707; neighbours 2 Sr at 3.09 Å
Volume 164.9 Å³ per formula unit, formation energy -626 kJ/mol

TaNCl6
Space group C2 (No. 5), 32 atoms in the conventional cell
Cell: a = 11.575 Å, b = 6.300 Å, c = 12.226 Å, β = 102.57 °
Ta ×4 at 0.7526 0.2883 0.2646; neighbours 6 Cl at 2.26–2.50 Å
N ×2 at 0.0000 0.8954 0.5000
N ×2 at 0.0000 0.0839 0.0000
Cl ×4 at 0.9291 0.4123 0.3595; neighbours 1 Ta at 2.26 Å
Cl ×4 at 0.6029 0.0475 0.1483; neighbours 1 Ta at 2.50 Å
Cl ×4 at 0.7214 0.1060 0.4193; neighbours 1 Ta at 2.31 Å
Cl ×4 at 0.7841 0.4228 0.0976; neighbours 1 Ta at 2.31 Å
Cl ×4 at 0.6776 0.4439 0.7965; neighbours 1 Ta at 2.49 Å
Cl ×4 at 0.8815 0.0405 0.7205; neighbours 1 Ta at 2.26 Å
Volume 217.5 Å³ per formula unit, formation energy -309 kJ/mol

Ta5N10Cl17
Space group P1 (No. 1), 32 atoms in the conventional cell
Cell: a = 10.152 Å, b = 10.165 Å, c = 10.596 Å, α = 109.48 °, β = 99.22 °, γ = 118.49 °
Ta ×1 at 0.9906 0.2719 0.2555; neighbours 2 N at 2.05–2.13 Å, 4 Cl at 2.26–2.48 Å
Ta ×1 at 0.0191 0.7372 0.7449; neighbours 2 N at 2.05–2.13 Å, 4 Cl at 2.26–2.48 Å
Ta ×1 at 0.0961 0.9264 0.1652; neighbours 2 N at 2.01–2.16 Å, 4 Cl at 2.26–2.57 Å
Ta ×1 at 0.7636 0.9333 0.8352; neighbours 2 N at 2.01–2.16 Å, 4 Cl at 2.26–2.58 Å
Ta ×1 at 0.1487 0.1480 0.9996; neighbours 4 N at 2.12–2.32 Å, 5 Cl at 2.38–2.59 Å
N ×1 at 0.0431 0.1048 0.1510; neighbours 1 N at 1.41 Å, 3 Ta at 2.05–2.16 Å
N ×1 at 0.9556 0.8935 0.8490; neighbours 1 N at 1.41 Å, 3 Ta at 2.05–2.16 Å
N ×1 at 0.0321 0.8696 0.9548; neighbours 1 N at 1.41 Å, 3 Ta at 2.01–2.32 Å
N ×1 at 0.9147 0.0770 0.0455; neighbours 1 N at 1.41 Å, 3 Ta at 2.01–2.32 Å
N ×1 at 0.5555 0.7370 0.2719
N ×1 at 0.4614 0.2854 0.7223
N ×1 at 0.5139 0.9819 0.0746
N ×1 at 0.9094 0.4406 0.9270
N ×1 at 0.5034 0.0049 0.5000; neighbours 1 N at 1.10 Å
N ×1 at 0.3992 0.8991 0.5014; neighbours 1 N at 1.10 Å
Cl ×1 at 0.1730 0.4242 0.1504; neighbours 2 Ta at 2.48–2.59 Å
Cl ×1 at 0.2747 0.0225 0.8475; neighbours 2 Ta at 2.48–2.59 Å
Cl ×1 at 0.3583 0.1928 0.2036; neighbours 2 Ta at 2.52–2.57 Å
Cl ×1 at 0.9923 0.1561 0.7953; neighbours 2 Ta at 2.52–2.58 Å
Cl ×1 at 0.7735 0.4970 0.6716; neighbours 1 Ta at 2.26 Å
Cl ×1 at 0.8241 0.1009 0.3313; neighbours 1 Ta at 2.26 Å
Cl ×1 at 0.5876 0.7163 0.8688; neighbours 1 Ta at 2.27 Å
Cl ×1 at 0.8459 0.7180 0.1325; neighbours 1 Ta at 2.27 Å
Cl ×1 at 0.2047 0.4639 0.4704; neighbours 1 Ta at 2.26 Å
Cl ×1 at 0.9971 0.7359 0.5285; neighbours 1 Ta at 2.26 Å
Cl ×1 at 0.1735 0.6446 0.8000; neighbours 1 Ta at 2.27 Å
Cl ×1 at 0.8431 0.3717 0.2011; neighbours 1 Ta at 2.27 Å
Cl ×1 at 0.2282 0.7985 0.1578; neighbours 1 Ta at 2.26 Å
Cl ×1 at 0.6440 0.0737 0.8433; neighbours 1 Ta at 2.26 Å
Cl ×1 at 0.1652 0.0692 0.4112; neighbours 1 Ta at 2.30 Å
Cl ×1 at 0.6628 0.7596 0.5892; neighbours 1 Ta at 2.31 Å
Cl ×1 at 0.3779 0.3764 0.9995; neighbours 1 Ta at 2.38 Å
Volume 836.1 Å³ per formula unit, formation energy -1144 kJ/mol

* * *

# Crystal structures (±4 kJ/mol per atom)

### TeN2Cl6
Space group Fm-3m (No. 225), 36 atoms in the conventional cell
Cell: a = 9.858 Å
Te ×4 at 0.0000 0.0000 0.5000; neighbours 6 Cl at 2.33 Å
N ×8 at 0.2500 0.2500 0.2500
Cl ×24 at 0.0000 0.0000 0.2641; neighbours 1 Te at 2.33 Å
Volume 239.5 Å³ per formula unit, formation energy 623 kJ/mol

### TiNCl
Space group Pmmn (No. 59), 6 atoms in the conventional cell, origin choice 2
Cell: a = 3.241 Å, b = 3.931 Å, c = 7.741 Å
Ti ×2 at 0.7500 0.2500 0.0996; neighbours 4 N at 1.99 Å, 2 Cl at 2.43 Å
N ×2 at 0.2500 0.2500 0.9503; neighbours 4 Ti at 1.99 Å
Cl ×2 at 0.7500 0.7500 0.6657; neighbours 2 Ti at 2.43 Å
Volume 49.3 Å³ per formula unit, formation energy -475 kJ/mol

### TiN2Cl6
Space group P1 (No. 1), 9 atoms in the conventional cell
Cell: a = 6.318 Å, b = 6.637 Å, c = 6.877 Å, α = 79.37 °, β = 71.95 °, γ = 70.42 °
Ti ×1 at 0.4788 0.3144 0.6723; neighbours 4 Cl at 2.16 Å
N ×1 at 0.8168 0.7182 0.7499
N ×1 at 0.0434 0.8075 0.0715; neighbours 2 Cl at 1.69 Å
Cl ×1 at 0.3925 0.6593 0.6076; neighbours 1 Ti at 2.16 Å
Cl ×1 at 0.9539 0.5929 0.1987; neighbours 1 N at 1.70 Å
Cl ×1 at 0.5739 0.2276 0.9599; neighbours 1 Ti at 2.17 Å
Cl ×1 at 0.7696 0.1664 0.4237; neighbours 1 Ti at 2.17 Å
Cl ×1 at 0.1797 0.2132 0.6938; neighbours 1 Ti at 2.16 Å
Cl ×1 at 0.2914 0.8005 0.1226; neighbours 1 N at 1.69 Å
Volume 257.2 Å³ per formula unit, formation energy -118 kJ/mol

### UNCl
Space group P4/nmm (No. 129), 6 atoms in the conventional cell, origin choice 2
Cell: a = 3.932 Å, c = 6.819 Å
U ×2 at 0.2500 0.2500 0.1665; neighbours 4 N at 2.27 Å, 6 Cl at 3.12–3.70 Å
N ×2 at 0.7500 0.2500 0.0000; neighbours 4 U at 2.27 Å
Cl ×2 at 0.2500 0.2500 0.6234; neighbours 6 U at 3.12–3.70 Å
Volume 52.7 Å³ per formula unit, formation energy -566 kJ/mol

### VNCl3
Space group C2/c (No. 15), 20 atoms in the conventional cell
Cell: a = 6.857 Å, b = 11.876 Å, c = 5.883 Å, β = 90.15 °
V ×4 at 0.5000 0.5000 0.0000; neighbours 6 Cl at 2.35–2.38 Å
N ×4 at 0.0000 0.3334 0.2500
Cl ×8 at 0.7345 0.4219 0.7469; neighbours 2 V at 2.35–2.38 Å
Cl ×4 at 0.0000 0.1563 0.7500; neighbours 2 V at 2.37 Å
Volume 119.8 Å³ per formula unit, formation energy -100 kJ/mol

### VNCl4
Space group P-1 (No. 2), 12 atoms in the conventional cell
Cell: a = 5.886 Å, b = 7.001 Å, c = 7.534 Å, α = 108.07 °, β = 95.37 °, γ = 111.71 °
V ×2 at 0.2685 0.5024 0.1504; neighbours 1 N at 1.65 Å, 5 Cl at 2.21–2.58 Å
N ×2 at 0.9070 0.6499 0.7431; neighbours 1 Cl at 1.59 Å, 1 V at 1.65 Å
Cl ×2 at 0.9037 0.1960 0.3442; neighbours 1 N at 1.59 Å
Cl ×2 at 0.4473 0.2360 0.5895; neighbours 1 V at 2.21 Å
Cl ×2 at 0.5175 0.7106 0.9524; neighbours 2 V at 2.29–2.58 Å
Cl ×2 at 0.9575 0.2757 0.8421; neighbours 2 V at 2.38–2.46 Å
Volume 133.2 Å³ per formula unit, formation energy -437 kJ/mol

### VN2Cl6
Space group Imm2 (No. 44), 18 atoms in the conventional cell
Cell: a = 6.940 Å, b = 9.138 Å, c = 6.936 Å
V ×2 at 0.0000 0.0000 0.0504; neighbours 6 Cl at 2.14–2.46 Å
N ×4 at 0.0000 0.7276 0.4792
Cl ×4 at 0.6821 0.5000 0.2466; neighbours 1 V at 2.46 Å
Cl ×4 at 0.5000 0.7387 0.5138; neighbours 1 V at 2.20 Å
Cl ×4 at 0.7460 0.5000 0.7353; neighbours 1 V at 2.14 Å
Volume 219.9 Å³ per formula unit, formation energy 434 kJ/mol

### WNCl6
Space group C2/c (No. 15), 32 atoms in the conventional cell
Cell: a = 11.573 Å, b = 5.967 Å, c = 11.692 Å, β = 101.44 °
W ×4 at 0.7500 0.2500 0.5000; neighbours 6 Cl at 2.28 Å
N ×4 at 0.0000 0.9067 0.7500
Cl ×8 at 0.9193 0.4052 0.6038; neighbours 1 W at 2.29 Å
Cl ×8 at 0.7140 0.0896 0.6667; neighbours 1 W at 2.28 Å
Cl ×8 at 0.6470 0.4398 0.0346; neighbours 1 W at 2.28 Å
Volume 197.8 Å³ per formula unit, formation energy -136 kJ/mol